Relaxed crystal structures (computed, from a machine-learned potential, ±0.05 eV per atom)

BaC20
Space group Pm-3n (No. 223), 126 atoms in the conventional cell
Cell: a = 11.246 Å
Ba ×6 at 0.7500 0.5000 0.0000
C ×24 at 0.5000 0.8090 0.5630
C ×48 at 0.6271 0.6038 0.7698
C ×48 at 0.5637 0.7057 0.7303
Volume 237.0 Å³ per formula unit, formation energy 5.19 eV per formula unit

---

Ca4MgH6B4C2O18
Space group P-1 (No. 2), 35 atoms in the conventional cell
Cell: a = 4.407 Å, b = 8.336 Å, c = 9.790 Å, α = 115.03 °, β = 100.76 °, γ = 90.17 °
Ca ×2 at 0.1569 0.3890 0.3102
Ca ×2 at 0.1523 0.9228 0.3114
Mg ×1 at 0.0000 0.0000 0.0000
B ×2 at 0.5016 0.2395 0.9983
B ×2 at 0.6189 0.0962 0.1900
H ×2 at 0.1027 0.3577 0.0169
H ×2 at 0.3557 0.5945 0.0900
H ×2 at 0.6954 0.2141 0.4240
C ×2 at 0.2495 0.3048 0.6103
O ×2 at 0.3074 0.0998 0.1991
O ×2 at 0.7220 0.1991 0.1094
O ×2 at 0.7216 0.9140 0.1098
O ×2 at 0.3120 0.3810 0.0803
O ×2 at 0.3050 0.7064 0.0856
O ×2 at 0.6449 0.5815 0.4306
O ×2 at 0.6499 0.8506 0.4299
O ×2 at 0.8253 0.1762 0.3489
O ×2 at 0.0355 0.3444 0.6878
Volume 318.8 Å³ per formula unit, formation energy -85.23 eV per formula unit

---

Zr2Al3C5
Space group P6_3/mmc (No. 194), 20 atoms in the conventional cell
Cell: a = 3.235 Å, c = 24.303 Å
Zr ×4 at 0.3333 0.6667 0.5566
Al ×4 at 0.0000 0.0000 0.1536
Al ×2 at 0.6667 0.3333 0.7500
C ×4 at 0.3333 0.6667 0.7167
C ×4 at 0.6667 0.3333 0.6134
C ×2 at 0.0000 0.0000 0.0000
Volume 110.2 Å³ per formula unit, formation energy -2.26 eV per formula unit

---

NaMgCuO2
Space group Cm (No. 8), 10 atoms in the conventional cell
Cell: a = 5.591 Å, b = 3.525 Å, c = 6.888 Å, β = 108.79 °
Na ×2 at 0.7218 0.0000 0.4721
Mg ×2 at 0.0203 0.5000 0.8242
Cu ×2 at 0.2442 0.0000 0.1527
O ×2 at 0.6374 0.5000 0.7127
O ×2 at 0.6826 0.0000 0.1241
Volume 64.3 Å³ per formula unit, formation energy -8.33 eV per formula unit

---

MoI3
Space group P6_3/mmc (No. 194), 8 atoms in the conventional cell
Cell: a = 10.122 Å, c = 3.668 Å
Mo ×2 at 0.3333 0.6667 0.7500
I ×6 at 0.2127 0.4254 0.2500
Volume 162.7 Å³ per formula unit, formation energy 0.05 eV per formula unit
Same arrangement of atoms: ScI3

---

K2PdP2
Space group Cmcm (No. 63), 20 atoms in the conventional cell
Cell: a = 6.256 Å, b = 14.017 Å, c = 5.828 Å
K ×4 at 0.5000 0.2900 0.2500
K ×4 at 0.0000 0.4209 0.2500
P ×8 at 0.1734 0.1126 0.2500
Pd ×4 at 0.0000 0.0000 0.5000
Volume 127.8 Å³ per formula unit, formation energy -2.82 eV per formula unit

* * *

Relaxed crystal structure (±3 kJ/mol per atom)

### CuAsSe2
Space group C2 (No. 5), 16 atoms in the conventional cell
Cell: a = 12.612 Å, b = 4.835 Å, c = 5.938 Å, β = 102.07 °
Cu ×4 at 0.3748 0.8652 0.6677
As ×4 at 0.3809 0.3268 0.1515
Se ×2 at 0.5000 0.1398 0.5000
Se ×4 at 0.2782 0.6580 0.3021
Se ×2 at 0.5000 0.6599 0.0000
Volume 88.5 Å³ per formula unit, formation energy −55 kJ/mol